# Relaxed crystal structure (computed, ±3 kJ/mol per atom)

### LiLaNb4O12
Space group I4/mmm (No. 139), 36 atoms in the conventional cell
Cell: a = 5.515 Å, c = 15.783 Å
Li ×2 at 0.5000 0.5000 0.5000
La ×2 at 0.0000 0.0000 0.5000
Nb ×8 at 0.0000 0.5000 0.1292
O ×16 at 0.7447 0.2553 0.1145
O ×4 at 0.0000 0.5000 0.0000
O ×4 at 0.0000 0.5000 0.2500
Volume 240.0 Å³ per formula unit, formation energy -5109 kJ/mol


# Relaxed crystal structure (±0.03 eV/atom)

### K3LuP2O8
Space group P-3 (No. 147), 42 atoms in the conventional cell
Cell: a = 9.583 Å, c = 7.618 Å
K ×6 at 0.3347 0.3331 0.2488; neighbours 11 O at 2.59–3.51 Å
K ×2 at 0.3333 0.6667 0.5088; neighbours 9 O at 2.73–3.41 Å
K ×1 at 0.0000 0.0000 0.5000; neighbours 12 O at 3.06–3.32 Å
Lu ×2 at 0.3333 0.6667 0.0359; neighbours 6 O at 2.17–2.22 Å
Lu ×1 at 0.0000 0.0000 0.0000; neighbours 6 O at 2.18 Å
P ×6 at 0.3276 0.3405 0.7655; neighbours 4 O at 1.51–1.55 Å
O ×6 at 0.3375 0.4763 0.8851; neighbours 1 P at 1.55 Å, 1 Lu at 2.17 Å, 4 K at 2.92–3.41 Å
O ×6 at 0.4856 0.3358 0.7847; neighbours 1 P at 1.54 Å, 1 Lu at 2.22 Å, 3 K at 2.76–2.84 Å
O ×6 at 0.1868 0.1775 0.8294; neighbours 1 P at 1.55 Å, 1 Lu at 2.18 Å, 4 K at 2.77–3.51 Å
O ×6 at 0.3712 0.0741 0.4208; neighbours 1 P at 1.51 Å, 5 K at 2.59–3.49 Å
Volume 201.9 Å³ per formula unit, formation energy -2.920 eV/atom